## Crystal structures (calculated, ±1.2 kcal/mol per atom)

KBSi2C9PH27
Space group P2_1/c (No. 14), 328 atoms in the conventional cell
Cell: a = 15.607 Å, b = 13.430 Å, c = 17.878 Å, β = 122.06 °
K: neighbours 4 to 6 H at 2.64–2.97 Å, 2 to 4 C at 2.98–3.37 Å, 1 to 3 B at 2.91–3.27 Å
Si: neighbours 4 C at 1.83–1.90 Å
B: neighbours 3 H at 1.21 Å, 1 P at 1.93 Å, 2 K at 2.91–3.27 Å
P: neighbours 3 C at 1.73–1.83 Å, 1 B at 1.93 Å
H: neighbours 0 to 1 C at 1.09 Å, 0 to 1 B at 1.21 Å, 0 to 2 K at 2.64–2.97 Å
C: neighbours 0 to 1 P at 1.73–1.83 Å, 0 to 2 Si at 1.83–1.90 Å, 0 to 2 K at 2.98–3.37 Å, 0 to 3 H at 1.09 Å
Volume 397.0 Å³ per formula unit, formation energy -213 kcal/mol

La2H7B5C4O14
Space group Cc (No. 9), 128 atoms in the conventional cell
Cell: a = 10.917 Å, b = 20.164 Å, c = 6.423 Å, β = 90.81 °
La ×4 at 0.1252 0.7428 0.6766; neighbours 9 O at 2.36–2.71 Å
La ×4 at 0.3586 0.5674 0.8424; neighbours 9 O at 2.35–2.79 Å
B ×4 at 0.2928 0.7083 0.1877; neighbours 4 O at 1.45–1.47 Å
B ×4 at 0.3786 0.5977 0.2929; neighbours 3 O at 1.33–1.39 Å
B ×4 at 0.3821 0.6925 0.5361; neighbours 4 O at 1.46–1.48 Å
B ×4 at 0.0663 0.7406 0.1396; neighbours 3 O at 1.35 Å
B ×4 at 0.3918 0.7567 0.8770; neighbours 4 O at 1.43–1.49 Å
H ×4 at 0.9462 0.5936 0.4494; neighbours 1 C at 1.09 Å
H ×4 at 0.0549 0.5808 0.2500; neighbours 1 C at 1.09 Å
H ×4 at 0.9932 0.5114 0.3793; neighbours 1 C at 1.09 Å
H ×4 at 0.8078 0.5667 0.7406; neighbours 1 C at 1.09 Å
H ×4 at 0.8300 0.6479 0.8448; neighbours 1 C at 1.09 Å
H ×4 at 0.8270 0.5773 0.0126; neighbours 1 C at 1.09 Å
H ×4 at 0.3364 0.8387 0.7102; neighbours 1 O at 0.96 Å
C ×4 at 0.1277 0.5659 0.5514; neighbours 2 O at 1.26 Å, 1 C at 1.50 Å
C ×4 at 0.6519 0.6064 0.8963; neighbours 2 O at 1.24–1.27 Å, 1 C at 1.51 Å
C ×4 at 0.0220 0.5628 0.3995; neighbours 3 H at 1.09 Å, 1 C at 1.50 Å
C ×4 at 0.7886 0.5994 0.8705; neighbours 3 H at 1.09 Å, 1 C at 1.51 Å
O ×4 at 0.1792 0.7243 0.0731; neighbours 2 B at 1.35–1.47 Å, 1 La at 2.63 Å
O ×4 at 0.3141 0.6371 0.1526; neighbours 2 B at 1.39–1.47 Å, 1 La at 2.49 Å
O ×4 at 0.2829 0.7205 0.4101; neighbours 2 B at 1.45 Å, 1 La at 2.49 Å
O ×4 at 0.4129 0.5384 0.2217; neighbours 1 B at 1.33 Å, 2 La at 2.35–2.57 Å
O ×4 at 0.4001 0.6217 0.4910; neighbours 2 B at 1.38–1.47 Å, 1 La at 2.55 Å
O ×4 at 0.9973 0.7722 0.9908; neighbours 2 B at 1.37–1.48 Å, 1 La at 2.54 Å
O ×4 at 0.3543 0.6968 0.7574; neighbours 2 B at 1.46–1.48 Å, 2 La at 2.67–2.71 Å
O ×4 at 0.5195 0.7766 0.8268; neighbours 2 B at 1.36–1.49 Å, 1 La at 2.54 Å
O ×4 at 0.3051 0.8103 0.8167; neighbours 1 H at 0.96 Å, 1 B at 1.48 Å, 1 La at 2.54 Å
O ×4 at 0.3928 0.7463 0.0973; neighbours 2 B at 1.43–1.46 Å, 1 La at 2.59 Å
O ×4 at 0.2080 0.5210 0.5470; neighbours 1 C at 1.26 Å, 2 La at 2.66–2.77 Å
O ×4 at 0.1362 0.6136 0.6807; neighbours 1 C at 1.27 Å, 2 La at 2.61–2.79 Å
O ×4 at 0.5827 0.5677 0.8008; neighbours 1 C at 1.24 Å, 1 La at 2.46 Å
O ×4 at 0.6131 0.6517 0.0166; neighbours 1 C at 1.27 Å, 1 La at 2.36 Å
Volume 353.4 Å³ per formula unit, formation energy -1502 kcal/mol